CsPb2Cl5 polymorphs (calculated, machine-learned potential, ±7 meV/atom)

A) I4/mcm, 234.4 Å³ per formula unit, energy above the lowest 0 meV/atom
   Cs: 10 Cl at 3.53–3.62 Å
   Pb: 8 Cl at 2.73–3.19 Å
   Cl: 4 Pb at 2.99 Å, 2 Cs at 3.62 Å
   Cl: 3 Pb at 2.73–3.19 Å, 2 Cs at 3.53 Å

B) P1, 302.3 Å³ per formula unit, energy above the lowest 101 meV/atom
   Cs: 7 Cl at 3.34–3.65 Å
   Pb: 6 Cl at 2.71–3.24 Å
   Pb: 6 Cl at 2.79–3.01 Å
   Cl: 2 Pb at 2.84–2.86 Å, 1 Cs at 3.46 Å
   Cl: 3 Pb at 2.79–3.03 Å, 1 Cs at 3.65 Å
   Cl: 2 Pb at 2.81 Å, 2 Cs at 3.48–3.51 Å
   Cl: 3 Pb at 2.71–3.24 Å, 1 Cs at 3.56 Å
   Cl: 2 Pb at 2.82–2.85 Å, 2 Cs at 3.34–3.35 Å


Cs4LiPb4O6 polymorphs

A) C2, 366.6 Å³ per formula unit, energy above the lowest 73 meV/atom; a = 13.216 Å, b = 8.348 Å, c = 8.930 Å, β = 131.9 °
   Cs: 6 O at 2.99–3.45 Å
   Li: 1 O at 1.78 Å
   Pb: 3 O at 2.17–2.25 Å
   O: 2 Pb at 2.17–2.25 Å, 4 Cs at 2.99–3.45 Å, 0 to 1 Li at 1.78 Å
B) C2, 366.9 Å³ per formula unit, energy above the lowest 0 meV/atom; a = 12.631 Å, b = 9.010 Å, c = 8.428 Å, β = 130.1 °
   Cs: 6 O at 3.02–3.57 Å
   Li: 3 O at 1.84 Å
   Pb: 3 O at 2.18–2.26 Å
   O: 0 to 1 Li at 1.84 Å, 2 Pb at 2.18–2.26 Å, 4 Cs at 3.02–3.57 Å


CsPbF3 polymorphs

A) R3c, 107.4 Å³ per formula unit, energy above the lowest 0 meV/atom
   Cs: 12 F at 3.02–3.90 Å
   Pb: 6 F at 2.27–2.60 Å
   F: 2 Pb at 2.27–2.60 Å, 4 Cs at 3.02–3.90 Å
B) Pm-3m, 109.9 Å³ per formula unit, energy above the lowest 18 meV/atom
   Cs: 12 F at 3.39 Å
   Pb: 6 F at 2.40 Å
   F: 2 Pb at 2.40 Å, 4 Cs at 3.39 Å


CsPbCl3 polymorphs (±3 kJ/mol)

A) Pm-3m, 175.3 Å³ per formula unit, relative energy 7.7 kJ/mol; a = 5.596 Å
   Cs (0.500, 0.500, 0.500): 12 Cl at 3.96 Å
   Pb (0.000, 0.000, 0.000): 6 Cl at 2.80 Å
   Cl (0.500, 0.000, 0.000): 2 Pb at 2.80 Å, 4 Cs at 3.96 Å

B) Amm2, 170.2 Å³ per formula unit, relative energy 0.0 kJ/mol; a = 5.698 Å, b = 10.932 Å, c = 10.932 Å
   Cs (0.000, 0.000, 0.994): 12 Cl at 3.49–4.47 Å
   Cs (0.000, 0.500, 0.989): 12 Cl at 3.50–4.51 Å
   Pb (0.500, 0.251, 0.243): 6 Cl at 2.82–2.85 Å
   Cl (0.500, 0.185, 0.493): 2 Pb at 2.82 Å, 4 Cs at 3.50–4.47 Å
   Cl (0.000, 0.250, 0.742): 2 Pb at 2.85 Å, 4 Cs at 3.84–3.89 Å
   Cl (0.500, 0.000, 0.809): 2 Pb at 2.82 Å, 4 Cs at 3.49–4.51 Å
   Cl (0.500, 0.500, 0.680): 2 Pb at 2.82 Å, 4 Cs at 3.50–4.42 Å


Relaxed crystal structure (±0.03 eV per atom)

### CsPb2Cl5
Space group P1 (No. 1), 8 atoms in the conventional cell
Cell: a = 5.541 Å, b = 7.548 Å, c = 7.731 Å, α = 96.44 °, β = 109.34 °, γ = 91.97 °
Cs ×1; neighbours 7 Cl at 3.34–3.65 Å
Pb ×1; neighbours 6 Cl at 2.71–3.24 Å
Pb ×1; neighbours 6 Cl at 2.79–3.01 Å
Cl ×1; neighbours 2 Pb at 2.84–2.86 Å, 1 Cs at 3.46 Å
Cl ×1; neighbours 3 Pb at 2.79–3.03 Å, 1 Cs at 3.65 Å
Cl ×1; neighbours 2 Pb at 2.81 Å, 2 Cs at 3.48–3.51 Å
Cl ×1; neighbours 3 Pb at 2.71–3.24 Å, 1 Cs at 3.56 Å
Cl ×1; neighbours 2 Pb at 2.82–2.85 Å, 2 Cs at 3.34–3.35 Å
Volume 302.3 Å³ per formula unit, formation energy -11.47 eV per formula unit


Isostructural CsPb2X5, X = Cl, Br and I, I4/mcm (No. 140)

| compound | a (Å) | c (Å) | volume per formula unit (Å³) | X–Pb distance (Å) | energy of formation (eV per formula unit) |
| --- | --- | --- | --- | --- | --- |
| CsPb2Cl5 | 8.044 | 14.489 | 234.4 | 2.73 | -12.28 |
| CsPb2Br5 | 8.403 | 14.902 | 263.0 | 2.87 | -9.94 |
| CsPb2I5 | 8.952 | 15.653 | 313.6 | 3.09 | -7.39 |


Isostructural CsPbG3, G = F, Cl and I, Pm-3m (No. 221) (±0.03 eV/atom)

- CsPbF3: a 4.790 Å, volume per formula unit 109.9 Å³, G–Pb distance 2.40 Å, formation energy -2.557 eV/atom
- CsPbCl3: a 5.596 Å, volume per formula unit 175.3 Å³, G–Pb distance 2.80 Å, formation energy -1.664 eV/atom
- CsPbI3: a 6.211 Å, volume per formula unit 239.6 Å³, G–Pb distance 3.11 Å, formation energy -1.059 eV/atom


Cs2PbO3 polymorphs (±7 meV/atom)

1) Cmc2_1, 131.0 Å³ per formula unit, energy above the lowest 0 meV/atom; a = 11.235 Å, b = 7.758 Å, c = 6.010 Å
   Cs (0.337, 0.648, 0.243): 7 O at 2.94–3.64 Å
   Pb (0.500, 0.910, 0.736): 5 O at 2.03–2.17 Å
   O (0.500, 0.650, 0.720): 1 Pb at 2.03 Å, 6 Cs at 2.94–3.64 Å
   O (0.875, 0.495, 0.988): 2 Pb at 2.17 Å, 4 Cs at 3.02–3.17 Å

2) Cmcm, 130.9 Å³ per formula unit, energy above the lowest 0 meV/atom; a = 11.233 Å, b = 7.761 Å, c = 6.008 Å
   Cs (0.337, 0.352, 0.750): 7 O at 2.94–3.52 Å
   Pb (0.500, 0.090, 0.250): 5 O at 2.02–2.17 Å
   O (0.500, 0.351, 0.250): 1 Pb at 2.02 Å, 6 Cs at 2.94–3.52 Å
   O (0.125, 0.500, 0.500): 2 Pb at 2.17 Å, 4 Cs at 3.04–3.15 Å


CuPb3 polymorphs

A) Cm, 101.6 Å³ per formula unit, relative energy 0 meV/atom
   Cu: 8 Pb at 2.87–2.93 Å
   Pb: 2 Cu at 2.89–2.93 Å, 8 Pb at 3.33–3.37 Å
   Pb: 4 Cu at 2.87–2.92 Å, 6 Pb at 3.34–3.37 Å
B) Pm-3m, 101.2 Å³ per formula unit, relative energy 91 meV/atom
   Cu: 12 Pb at 3.30 Å
   Pb: 8 Pb at 3.30 Å, 4 Cu at 3.30 Å


Mixtures of solids and their lowest-energy products at 0 K

PbF4 + FeF3: no products of lower energy found
H2O + W: no products of lower energy found
SnCl2 + PmCl3: no products of lower energy found
K2O + Na2O: no products of lower energy found
NbI5 + 5 Na -> Nb + 5 NaI   −1173 ± 20 kJ/mol
La2O3 + BaO -> BaLa2O4   −5 ± 11 kJ/mol
HfCl4 + TcCl4: no products of lower energy found
2 AsF5 + 5 Mn -> 2 As + 5 MnF2   −1774 ± 30 kJ/mol